Relaxed crystal structure (computed, from a machine-learned potential, ±0.7 kcal/mol per atom)

### KCuSb3F18
Space group Pnma (No. 62), 92 atoms in the conventional cell
Cell: a = 10.969 Å, b = 14.333 Å, c = 9.475 Å
K ×4; neighbours 8 F at 2.64–3.19 Å
Cu ×4; neighbours 6 F at 1.91–2.15 Å
Sb ×4; neighbours 6 F at 1.85–1.93 Å
Sb ×8; neighbours 6 F at 1.85–1.95 Å
F ×8; neighbours 1 Sb at 1.93 Å, 1 Cu at 1.94 Å
F ×4; neighbours 1 Sb at 1.85 Å
F ×4; neighbours 1 Sb at 1.86 Å, 1 K at 2.69 Å
F ×4; neighbours 1 Sb at 1.86 Å, 1 K at 2.64 Å
F ×4; neighbours 1 Sb at 1.86 Å
F ×8; neighbours 1 Cu at 1.91 Å, 1 Sb at 1.95 Å
F ×8; neighbours 1 Sb at 1.85 Å
F ×8; neighbours 1 Sb at 1.86 Å, 1 K at 3.19 Å
F ×8; neighbours 1 Sb at 1.89 Å, 1 Cu at 2.15 Å
F ×8; neighbours 1 Sb at 1.86 Å, 1 K at 2.67 Å
F ×8; neighbours 1 Sb at 1.87 Å, 1 K at 2.72 Å
Volume 372.4 Å³ per formula unit, formation energy -1297 kcal/mol